Mixtures of solids and their lowest-energy products at 0 K (computed, machine-learned potential)

YbF3 + HoF3: no products of lower energy found
4 Fe2O3 + Co -> 2 Fe3O4 + CoFe2O4   -13 ± 40 kJ/mol
TcI4 + 2 Pb -> Tc + 2 PbI2   -291 ± 13 kJ/mol
ZnSe + Cu: no products of lower energy found